Crystal structure (computed, from a machine-learned potential, ±0.05 eV/atom)

### Dy5Sb3
Space group P6_3/mcm (No. 193), 16 atoms in the conventional cell
Cell: a = 8.870 Å, c = 6.239 Å
Dy ×4; neighbours 8 Dy at 3.12–3.75 Å, 6 Sb at 3.15 Å
Dy ×6; neighbours 5 Sb at 3.03–3.37 Å, 10 Dy at 3.75–3.81 Å
Sb ×6; neighbours 9 Dy at 3.03–3.37 Å
Volume 212.6 Å³ per formula unit, formation energy -1.098 eV/atom
Same arrangement of atoms: Er5Pt3, Tm5Pb3, Ti5Ga3, Lu5Ga3